# Relaxed crystal structures (computed, machine-learned potential, ±1.2 kcal/mol per atom)

Dy15Fe8C26
Space group P321 (No. 150), 49 atoms in the conventional cell
Cell: a = 11.875 Å, c = 5.126 Å
Dy ×6 at 0.2867 0.8840 0.7450; neighbours 9 C at 2.45–3.17 Å, 3 Fe at 2.90–3.23 Å, 9 Dy at 3.39–4.44 Å
Dy ×6 at 0.5135 0.3685 0.7594; neighbours 9 C at 2.44–3.20 Å, 3 Fe at 2.94–3.34 Å, 10 Dy at 3.57–4.00 Å
Dy ×3 at 0.1674 0.1674 0.5000; neighbours 6 C at 2.42–2.77 Å, 6 Fe at 2.76–3.13 Å, 8 Dy at 3.39–4.44 Å
Fe ×3 at 0.2544 0.2544 0.0000; neighbours 4 C at 1.92–2.15 Å, 2 Fe at 2.62 Å, 6 Dy at 2.76–3.23 Å
Fe ×3 at 0.8719 0.8719 0.0000; neighbours 4 C at 1.93–2.01 Å, 4 Fe at 2.62–2.63 Å, 6 Dy at 3.12 Å
Fe ×2 at 0.3333 0.6667 0.7267; neighbours 3 C at 1.85 Å, 9 Dy at 2.90–3.34 Å
C ×6 at 0.0782 0.6797 0.7629; neighbours 1 C at 1.35 Å, 1 Fe at 1.92 Å, 5 Dy at 2.45–2.93 Å
C ×6 at 0.1661 0.6400 0.7398; neighbours 1 C at 1.35 Å, 1 Fe at 1.85 Å, 5 Dy at 2.51–3.20 Å
C ×6 at 0.2995 0.1171 0.8246; neighbours 1 C at 1.38 Å, 2 Fe at 2.01–2.15 Å, 5 Dy at 2.53–3.17 Å
C ×6 at 0.4162 0.1245 0.7632; neighbours 1 C at 1.38 Å, 5 Dy at 2.44–2.61 Å
C ×2 at 0.0000 0.0000 0.7686; neighbours 3 Fe at 1.93 Å, 3 Dy at 2.42 Å
Volume 626.0 Å³ per formula unit, formation energy -369 kcal/mol

---

Dy2Fe17C
Space group C2/m (No. 12), 40 atoms in the conventional cell
Cell: a = 9.627 Å, b = 8.582 Å, c = 6.408 Å, β = 99.11 °
Dy ×4 at 0.1608 0.5000 0.8454; neighbours 1 C at 2.49 Å, 19 Fe at 3.00–3.29 Å, 1 Dy at 3.93 Å
Fe ×4 at 0.4037 0.5000 0.5970; neighbours 13 Fe at 2.39–2.77 Å, 1 Dy at 3.03 Å
Fe ×4 at 0.8438 0.5000 0.6516; neighbours 1 C at 1.91 Å, 9 Fe at 2.47–2.67 Å, 3 Dy at 3.11–3.23 Å
Fe ×8 at 0.0964 0.2479 0.1541; neighbours 9 Fe at 2.46–2.66 Å, 3 Dy at 3.06–3.29 Å
Fe ×4 at 0.0000 0.2835 0.5000; neighbours 1 C at 1.86 Å, 10 Fe at 2.42–2.71 Å, 2 Dy at 3.11 Å
Fe ×8 at 0.3540 0.3546 0.2072; neighbours 10 Fe at 2.43–2.77 Å, 2 Dy at 3.00–3.06 Å
Fe ×2 at 0.5000 0.5000 0.0000; neighbours 10 Fe at 2.43–2.60 Å, 2 Dy at 3.26 Å
Fe ×4 at 0.2500 0.7500 0.5000; neighbours 10 Fe at 2.42–2.62 Å, 2 Dy at 3.29 Å
C ×2 at 0.0000 0.5000 0.5000; neighbours 4 Fe at 1.86–1.91 Å, 2 Dy at 2.49 Å
Volume 261.4 Å³ per formula unit, formation energy -7 kcal/mol

---

Dy2FeC4
Space group Ibam (No. 72), 28 atoms in the conventional cell
Cell: a = 7.484 Å, b = 9.511 Å, c = 5.020 Å
Dy ×8 at 0.3438 0.8546 0.0000; neighbours 9 C at 2.37–2.90 Å, 4 Fe at 3.18–3.78 Å, 9 Dy at 3.43–4.24 Å
Fe ×4 at 0.0000 0.0000 0.7500; neighbours 4 C at 1.93 Å, 2 Fe at 2.51 Å, 8 Dy at 3.18–3.78 Å
C ×8 at 0.6602 0.1280 0.5000; neighbours 1 C at 1.37 Å, 5 Dy at 2.37–2.60 Å
C ×8 at 0.8318 0.0785 0.5000; neighbours 1 C at 1.37 Å, 2 Fe at 1.93 Å, 4 Dy at 2.50–2.90 Å
Volume 89.3 Å³ per formula unit, formation energy -57 kcal/mol

---

Dy2Fe14Ga3C2
Space group C2/m (No. 12), 42 atoms in the conventional cell
Cell: a = 9.744 Å, b = 8.566 Å, c = 6.536 Å, β = 98.97 °
Dy ×4 at 0.6539 0.0000 0.8416; neighbours 2 C at 2.50 Å, 16 Fe at 3.03–3.31 Å, 3 Ga at 3.33–3.37 Å, 1 Dy at 3.90 Å
Ga ×2 at 0.5000 0.5000 0.0000; neighbours 10 Fe at 2.45–2.66 Å, 2 Dy at 3.37 Å
Ga ×4 at 0.2500 0.2500 0.5000; neighbours 10 Fe at 2.45–2.65 Å, 2 Dy at 3.33 Å
Fe ×4 at 0.9071 0.0000 0.5946; neighbours 10 Fe at 2.35–2.80 Å, 3 Ga at 2.65 Å, 1 Dy at 3.15 Å
Fe ×4 at 0.3448 0.0000 0.6523; neighbours 2 Ga at 2.48 Å, 7 Fe at 2.51–2.72 Å, 3 Dy at 3.07–3.31 Å
Fe ×8 at 0.5973 0.2502 0.1541; neighbours 1 C at 1.92 Å, 2 Ga at 2.49–2.50 Å, 7 Fe at 2.51–2.70 Å, 3 Dy at 3.07–3.26 Å
Fe ×4 at 0.5000 0.2027 0.5000; neighbours 2 Ga at 2.47 Å, 9 Fe at 2.50–3.47 Å, 2 Dy at 3.03 Å
Fe ×8 at 0.3587 0.6435 0.2165; neighbours 1 C at 1.87 Å, 2 Ga at 2.45 Å, 8 Fe at 2.46–2.73 Å, 2 Dy at 3.08–3.16 Å
C ×4 at 0.2500 0.7500 0.0000; neighbours 4 Fe at 1.87–1.92 Å, 2 Dy at 2.50 Å
Volume 269.4 Å³ per formula unit, formation energy -65 kcal/mol

---

DyFeH8C6N6O4
Space group Cmcm (No. 63), 104 atoms in the conventional cell
Cell: a = 7.385 Å, b = 12.702 Å, c = 13.420 Å
Dy ×4 at 0.5000 0.6779 0.2500; neighbours 2 O at 2.33 Å, 6 N at 2.43–2.46 Å
Fe ×4 at 0.5000 0.0000 0.0000; neighbours 6 C at 1.91 Å
H ×16 at 0.6732 0.3043 0.1916; neighbours 1 O at 0.97 Å
H ×8 at 0.5000 0.3146 0.0366; neighbours 1 O at 0.97 Å
H ×8 at 0.5000 0.4202 0.0941; neighbours 1 O at 0.96 Å
C ×16 at 0.3129 0.9530 0.9108; neighbours 1 N at 1.16 Å, 1 Fe at 1.92 Å
C ×8 at 0.5000 0.8617 0.0568; neighbours 1 N at 1.16 Å, 1 Fe at 1.91 Å
N ×16 at 0.8020 0.0768 0.1413; neighbours 1 C at 1.16 Å, 1 Dy at 2.43 Å
N ×8 at 0.5000 0.7785 0.0932; neighbours 1 C at 1.16 Å, 1 Dy at 2.46 Å
O ×8 at 0.2452 0.7864 0.2500; neighbours 2 H at 0.97 Å, 1 Dy at 2.33 Å
O ×8 at 0.5000 0.3448 0.1029; neighbours 2 H at 0.96 Å
Volume 314.7 Å³ per formula unit, formation energy -337 kcal/mol

---

Dy2Fe17CN
Space group P-1 (No. 2), 21 atoms in the conventional cell
Cell: a = 6.436 Å, b = 6.468 Å, c = 6.508 Å, α = 83.62 °, β = 83.26 °, γ = 82.81 °
Dy ×2 at 0.6645 0.6545 0.6572; neighbours 1 N at 2.42 Å, 1 C at 2.51 Å, 19 Fe at 3.05–3.33 Å
Fe ×2 at 0.9039 0.9036 0.9044; neighbours 13 Fe at 2.39–2.78 Å, 1 Dy at 3.06 Å
Fe ×2 at 0.3453 0.8518 0.3417; neighbours 1 C at 1.92 Å, 9 Fe at 2.46–2.69 Å, 3 Dy at 3.13–3.28 Å
Fe ×2 at 0.8494 0.3441 0.3421; neighbours 1 N at 1.93 Å, 9 Fe at 2.48–2.71 Å, 3 Dy at 3.07–3.31 Å
Fe ×2 at 0.3469 0.3451 0.8532; neighbours 9 Fe at 2.46–2.68 Å, 3 Dy at 3.11–3.33 Å
Fe ×1 at 0.0000 0.5000 0.0000; neighbours 10 Fe at 2.43–2.63 Å, 2 Dy at 3.28 Å
Fe ×1 at 0.5000 0.0000 0.0000; neighbours 10 Fe at 2.43–2.61 Å, 2 Dy at 3.32 Å
Fe ×1 at 0.0000 0.0000 0.5000; neighbours 10 Fe at 2.44–2.65 Å, 2 Dy at 3.30 Å
Fe ×2 at 0.7149 0.0030 0.2823; neighbours 1 C at 1.86 Å, 10 Fe at 2.43–2.72 Å, 2 Dy at 3.10–3.15 Å
Fe ×2 at 0.9993 0.2821 0.7195; neighbours 1 N at 1.89 Å, 10 Fe at 2.43–2.71 Å, 2 Dy at 3.05–3.10 Å
Fe ×2 at 0.2939 0.7071 0.9987; neighbours 11 Fe at 2.45–3.53 Å, 2 Dy at 3.06 Å
C ×1 at 0.5000 0.0000 0.5000; neighbours 4 Fe at 1.86–1.92 Å, 2 Dy at 2.51 Å
N ×1 at 0.0000 0.5000 0.5000; neighbours 4 Fe at 1.89–1.93 Å, 2 Dy at 2.42 Å
Volume 265.7 Å³ per formula unit, formation energy -45 kcal/mol

---

NdDyFe14C
Space group P4_2/mnm (No. 136), 68 atoms in the conventional cell
Cell: a = 8.737 Å, c = 11.826 Å
Nd ×4 at 0.2415 0.7585 0.5000; neighbours 16 Fe at 2.98–3.25 Å, 2 C at 3.38 Å, 2 Dy at 3.66 Å
Dy ×4 at 0.6452 0.6452 0.5000; neighbours 1 C at 2.79 Å, 16 Fe at 3.00–3.35 Å, 1 Dy at 3.59 Å, 2 Nd at 3.66 Å
Fe ×4 at 0.5000 0.5000 0.1079; neighbours 2 C at 2.04 Å, 9 Fe at 2.47–2.80 Å, 2 Nd at 3.25 Å
Fe ×16 at 0.1418 0.5346 0.3242; neighbours 10 Fe at 2.37–2.63 Å, 1 Nd at 2.98 Å, 1 Dy at 3.20 Å
Fe ×16 at 0.9346 0.7259 0.3778; neighbours 1 C at 2.00 Å, 10 Fe at 2.45–2.89 Å, 1 Dy at 3.00 Å, 1 Nd at 3.06 Å
Fe ×8 at 0.1834 0.8166 0.2537; neighbours 12 Fe at 2.61–2.80 Å, 1 Nd at 3.00 Å, 1 Dy at 3.04 Å
Fe ×8 at 0.4034 0.5966 0.2959; neighbours 9 Fe at 2.37–2.76 Å, 1 Nd at 3.13 Å, 2 Dy at 3.24 Å
Fe ×4 at 0.0000 0.5000 0.5000; neighbours 8 Fe at 2.44–2.51 Å, 2 Nd at 3.09 Å, 2 Dy at 3.35 Å
C ×4 at 0.8713 0.8713 0.5000; neighbours 6 Fe at 2.00–2.04 Å, 1 Dy at 2.79 Å, 2 Nd at 3.38 Å
Volume 225.7 Å³ per formula unit, formation energy -8 kcal/mol

---

DyFe2SiC
Space group Cmcm (No. 63), 20 atoms in the conventional cell
Cell: a = 3.716 Å, b = 10.476 Å, c = 6.760 Å
Dy ×4 at 0.0000 0.4512 0.2500; neighbours 4 C at 2.56 Å, 3 Si at 2.93–2.96 Å, 10 Fe at 3.07–3.25 Å, 4 Dy at 3.53–3.72 Å
Fe ×8 at 0.0000 0.1659 0.0617; neighbours 1 C at 1.79 Å, 3 Si at 2.35 Å, 3 Fe at 2.55–2.69 Å, 5 Dy at 3.07–3.25 Å
Si ×4 at 0.5000 0.2313 0.2500; neighbours 6 Fe at 2.35 Å, 3 Dy at 2.93–2.96 Å
C ×4 at 0.5000 0.5000 0.0000; neighbours 2 Fe at 1.79 Å, 4 Dy at 2.56 Å
Volume 65.8 Å³ per formula unit, formation energy -57 kcal/mol